## Crystal structures (computed, machine-learned potential, ±0.03 eV per atom)

CoN6I2
Space group C2 (No. 5), 18 atoms in the conventional cell
Cell: a = 10.092 Å, b = 6.604 Å, c = 5.970 Å, β = 125.35 °
Co ×2 at 0.0000 0.9718 0.5000; neighbours 4 N at 1.92–1.99 Å
I ×4 at 0.6895 0.3286 0.2043; neighbours 3 N at 1.84–2.08 Å, 1 I at 3.13 Å
N ×4 at 0.9939 0.8084 0.2144; neighbours 1 Co at 1.99 Å, 2 I at 2.01–2.08 Å
N ×4 at 0.0285 0.2993 0.9447; neighbours 1 N at 1.10 Å
N ×4 at 0.7153 0.5780 0.6687; neighbours 1 I at 1.84 Å, 1 Co at 1.92 Å
Volume 162.3 Å³ per formula unit, formation energy 12.49 eV per formula unit

CoN2IO2
Space group Pnma (No. 62), 24 atoms in the conventional cell
Cell: a = 10.288 Å, b = 3.848 Å, c = 12.454 Å
Co ×4 at 0.0570 0.2500 0.2874; neighbours 2 N at 1.66 Å, 2 I at 2.60 Å
I ×4 at 0.4020 0.7500 0.1539; neighbours 2 Co at 2.60 Å
N ×4 at 0.3102 0.7500 0.8638; neighbours 1 O at 1.15 Å, 1 Co at 1.67 Å
N ×4 at 0.4270 0.7500 0.6546; neighbours 1 O at 1.15 Å, 1 Co at 1.66 Å
O ×4 at 0.9003 0.7500 0.9353; neighbours 1 N at 1.15 Å
O ×4 at 0.7915 0.2500 0.0977; neighbours 1 N at 1.15 Å
Volume 123.3 Å³ per formula unit, formation energy -0.62 eV per formula unit